# Polymorphs of Mo2Te3S (computed, from a machine-learned potential, ±0.9 kcal/mol)

A) P3m1, 181.1 Å³ per formula unit, energy above the lowest 0.0 kcal/mol
   Te: 3 Mo at 2.69 Å
   Mo: 0 to 6 Te at 2.69 Å, 0 to 6 Mo at 3.41 Å, 0 to 6 S at 2.47 Å
   S: 3 Mo at 2.47 Å

B) P3m1, 186.7 Å³ per formula unit, energy above the lowest 0.0 kcal/mol
   Te: 3 Mo at 2.69 Å
   Mo: 0 to 6 S at 2.47 Å, 0 to 6 Te at 2.69 Å, 0 to 6 Mo at 3.41 Å
   S: 3 Mo at 2.47 Å

* * *

# Polymorphs of Mo2Te3Se

1) P3m1, 188.0 Å³ per formula unit, relative energy 3.5 kcal/mol
   Te: 3 Mo at 2.70 Å
   Mo: 0 to 6 Te at 2.70 Å, 0 to 6 Mo at 3.45 Å, 0 to 6 Se at 2.56 Å
   Se: 3 Mo at 2.56 Å
2) P3m1, 141.2 Å³ per formula unit, relative energy 0.0 kcal/mol
   Te: 3 Mo at 2.70 Å
   Mo: 3 to 6 Te at 2.70 Å, 0 to 6 Mo at 3.45 Å, 0 to 3 Se at 2.55 Å
   Se: 3 Mo at 2.55 Å
3) P3m1, 191.7 Å³ per formula unit, relative energy 3.5 kcal/mol
   Te: 3 Mo at 2.70 Å
   Mo: 0 to 6 Se at 2.56 Å, 0 to 6 Te at 2.70 Å, 0 to 6 Mo at 3.45 Å
   Se: 3 Mo at 2.56 Å

* * *

# Polymorphs of Mo2TeSe2S (±4 kJ/mol)

A) P3m1, 162.6 Å³ per formula unit, relative energy 1.4 kJ/mol
   Te: 3 Mo at 2.68 Å, 6 Te at 3.30 Å
   Mo: 0 to 6 Se at 2.52 Å, 0 to 6 S at 2.43 Å, 0 to 6 Te at 2.68 Å, 0 to 6 Mo at 3.30 Å
   Se: 3 Mo at 2.52 Å
   S: 3 Mo at 2.43 Å
B) P3m1, 164.4 Å³ per formula unit, relative energy 1.1 kJ/mol
   Te: 3 Mo at 2.68 Å, 6 Te at 3.30 Å
   Mo: 0 to 6 S at 2.43 Å, 0 to 6 Se at 2.52 Å, 0 to 6 Te at 2.68 Å, 0 to 6 Mo at 3.30 Å
   Se: 3 Mo at 2.52 Å
   S: 3 Mo at 2.43 Å
C) P3m1, 168.0 Å³ per formula unit, relative energy 0.0 kJ/mol
   Te: 3 Mo at 2.68 Å, 6 Te at 3.30 Å
   Mo: 0 to 6 S at 2.43 Å, 0 to 6 Se at 2.52 Å, 0 to 6 Te at 2.68 Å, 0 to 6 Mo at 3.30 Å
   Se: 3 Mo at 2.52 Å
   S: 3 Mo at 2.43 Å
D) P3m1, 166.0 Å³ per formula unit, relative energy 0.4 kJ/mol
   Te: 3 Mo at 2.68 Å, 6 Te at 3.30 Å
   Mo: 0 to 6 Se at 2.52 Å, 0 to 6 Te at 2.68 Å, 0 to 6 Mo at 3.30 Å, 0 to 6 S at 2.43 Å
   Se: 3 Mo at 2.52 Å
   S: 3 Mo at 2.43 Å
E) P3m1, 168.6 Å³ per formula unit, relative energy 0.2 kJ/mol
   Te: 3 Mo at 2.68 Å, 6 Te at 3.30 Å
   Mo: 0 to 6 S at 2.43 Å, 0 to 6 Te at 2.68 Å, 0 to 6 Mo at 3.30 Å, 0 to 6 Se at 2.52 Å
   Se: 3 Mo at 2.52 Å
   S: 3 Mo at 2.43 Å
F) P3m1, 161.8 Å³ per formula unit, relative energy 1.1 kJ/mol
   Te: 3 Mo at 2.68 Å, 6 Te at 3.30 Å
   Mo: 0 to 6 Se at 2.52 Å, 0 to 6 S at 2.43 Å, 0 to 6 Te at 2.68 Å, 0 to 6 Mo at 3.30 Å
   Se: 3 Mo at 2.52 Å
   S: 3 Mo at 2.43 Å

* * *

# Polymorphs of Mo2WS6 (±7 meV/atom)

A) P3m1, 230.9 Å³ per formula unit, energy above the lowest 0 meV/atom
   Mo: 6 S at 2.40 Å
   W: 6 S at 2.40 Å
   S: 0 to 3 Mo at 2.40 Å, 0 to 3 W at 2.40 Å

B) P-6m2, 232.3 Å³ per formula unit, energy above the lowest 1 meV/atom
   Mo: 6 S at 2.40 Å
   W: 6 S at 2.40 Å
   S: 0 to 3 W at 2.40 Å, 0 to 3 Mo at 2.40 Å